Crystal structures (calculated, ±0.03 eV/atom)

K2MgFe4P6O16F12
Space group P1 (No. 1), 41 atoms in the conventional cell
Cell: a = 7.076 Å, b = 7.808 Å, c = 10.520 Å, α = 98.96 °, β = 108.31 °, γ = 91.60 °
K ×1 at 0.0168 0.8381 0.1682; neighbours 4 O at 2.62–3.49 Å, 6 F at 2.65–3.42 Å
K ×1 at 0.0239 0.0884 0.8047; neighbours 6 F at 2.69–3.39 Å, 6 O at 2.76–3.33 Å
Mg ×1 at 0.8600 0.0866 0.4123; neighbours 1 F at 1.93 Å, 4 O at 1.94–2.27 Å
Fe ×1 at 0.3351 0.6963 0.6781; neighbours 2 F at 1.88–1.99 Å, 4 O at 1.97–2.03 Å
Fe ×1 at 0.6477 0.3996 0.3393; neighbours 3 O at 1.93–2.17 Å, 2 F at 1.99–2.05 Å
Fe ×1 at 0.4792 0.4781 0.9912; neighbours 2 F at 1.94 Å, 4 O at 1.95–2.06 Å
Fe ×1 at 0.4766 0.0148 0.4973; neighbours 2 F at 2.01–2.09 Å, 4 O at 2.02–2.53 Å
P ×1 at 0.1527 0.3179 0.5138; neighbours 3 O at 1.48–1.53 Å, 1 F at 1.59 Å
P ×1 at 0.8781 0.7430 0.5122; neighbours 3 O at 1.49–1.52 Å, 1 F at 1.58 Å
P ×1 at 0.5046 0.8791 0.1882; neighbours 3 O at 1.50 Å, 1 F at 1.57 Å
P ×1 at 0.5196 0.0858 0.8143; neighbours 3 O at 1.50 Å, 1 F at 1.57 Å
P ×1 at 0.1835 0.3636 0.1462; neighbours 2 O at 1.46–1.49 Å, 2 F at 1.53 Å
P ×1 at 0.7812 0.6076 0.8419; neighbours 2 O at 1.47 Å, 2 F at 1.52–1.55 Å
O ×1 at 0.3153 0.4600 0.5622; neighbours 1 P at 1.48 Å, 1 Fe at 2.02 Å
O ×1 at 0.6957 0.6194 0.4619; neighbours 1 P at 1.49 Å, 1 Fe at 1.93 Å
O ×1 at 0.1976 0.1309 0.4737; neighbours 1 P at 1.53 Å, 1 Fe at 2.15 Å, 1 Mg at 2.27 Å, 1 K at 3.49 Å
O ×1 at 0.8301 0.9313 0.5342; neighbours 1 P at 1.52 Å, 1 Mg at 1.95 Å, 1 Fe at 2.53 Å, 1 K at 2.80 Å
O ×1 at 0.3639 0.9365 0.7876; neighbours 1 P at 1.51 Å, 1 Fe at 2.01 Å, 1 K at 2.76 Å
O ×1 at 0.7134 0.9669 0.2307; neighbours 1 P at 1.51 Å, 1 Mg at 1.94 Å, 1 K at 2.62 Å
O ×1 at 0.4857 0.6937 0.1177; neighbours 1 P at 1.50 Å, 1 Fe at 1.97 Å
O ×1 at 0.4545 0.2531 0.8735; neighbours 1 P at 1.51 Å, 1 Fe at 1.95 Å, 1 K at 3.09 Å
O ×1 at 0.5992 0.1007 0.6995; neighbours 1 P at 1.50 Å, 1 Fe at 2.02 Å, 1 K at 2.87 Å
O ×1 at 0.4074 0.9034 0.2972; neighbours 1 P at 1.50 Å, 1 Fe at 2.05 Å, 1 K at 2.66 Å
O ×1 at 0.6369 0.6915 0.7415; neighbours 1 P at 1.47 Å, 1 Fe at 2.03 Å
O ×1 at 0.3467 0.3439 0.2681; neighbours 1 P at 1.46 Å, 1 Fe at 2.03 Å
O ×1 at 0.7357 0.5632 0.9620; neighbours 1 P at 1.48 Å, 1 Fe at 2.04 Å, 1 K at 2.98 Å
O ×1 at 0.2188 0.3926 0.0188; neighbours 1 P at 1.49 Å, 1 Fe at 2.06 Å, 1 K at 2.97 Å
O ×1 at 0.0435 0.6994 0.6298; neighbours 1 P at 1.50 Å, 1 Fe at 1.97 Å, 1 K at 3.33 Å
O ×1 at 0.9576 0.3389 0.4057; neighbours 1 P at 1.52 Å, 1 Mg at 2.09 Å, 1 Fe at 2.17 Å
F ×1 at 0.3513 0.7999 0.5316; neighbours 2 Fe at 1.88–2.01 Å
F ×1 at 0.6428 0.2054 0.4493; neighbours 1 Mg at 1.93 Å, 2 Fe at 2.05–2.09 Å
F ×1 at 0.3374 0.5853 0.8366; neighbours 2 Fe at 1.95–1.99 Å
F ×1 at 0.6388 0.3857 0.1474; neighbours 2 Fe at 1.94–1.99 Å
F ×1 at 0.7066 0.0425 0.9292; neighbours 1 P at 1.57 Å, 2 K at 2.97–3.42 Å
F ×1 at 0.3735 0.9779 0.0768; neighbours 1 P at 1.57 Å, 2 K at 3.19–3.39 Å
F ×1 at 0.0544 0.5045 0.1843; neighbours 1 P at 1.53 Å, 1 K at 2.65 Å
F ×1 at 0.8545 0.4498 0.7725; neighbours 1 P at 1.52 Å, 1 K at 3.12 Å
F ×1 at 0.9640 0.7322 0.3898; neighbours 1 P at 1.58 Å, 1 K at 2.72 Å
F ×1 at 0.0823 0.3019 0.6408; neighbours 1 P at 1.59 Å, 1 K at 2.69 Å
F ×1 at 0.9764 0.7297 0.9001; neighbours 1 P at 1.55 Å, 2 K at 2.74–3.16 Å
F ×1 at 0.0318 0.2027 0.1071; neighbours 1 P at 1.54 Å, 2 K at 3.02–3.15 Å
Volume 543.3 Å³ per formula unit, formation energy -2.573 eV/atom

---

K2MgFe4P6O16F12
Space group P1 (No. 1), 41 atoms in the conventional cell
Cell: a = 7.127 Å, b = 7.705 Å, c = 10.558 Å, α = 100.11 °, β = 107.81 °, γ = 92.68 °
K ×1 at 0.7836 0.1149 0.7771; neighbours 5 O at 2.68–3.51 Å, 5 F at 2.71–3.35 Å
K ×1 at 0.1741 0.9763 0.1846; neighbours 6 O at 2.68–3.53 Å, 6 F at 2.80–3.34 Å
Mg ×1 at 0.4371 0.5508 0.2685; neighbours 3 F at 1.87–2.04 Å, 3 O at 2.03–2.11 Å
Fe ×1 at 0.6849 0.2888 0.3404; neighbours 2 F at 1.98–2.24 Å, 4 O at 2.02–2.25 Å
Fe ×1 at 0.3370 0.6789 0.6732; neighbours 2 F at 1.92–2.00 Å, 4 O at 1.96–2.02 Å
Fe ×1 at 0.4941 0.4873 0.9876; neighbours 2 F at 1.96–2.09 Å, 4 O at 2.03–2.25 Å
Fe ×1 at 0.0175 0.9968 0.5063; neighbours 2 F at 1.94–1.96 Å, 4 O at 1.97–2.04 Å
P ×1 at 0.6664 0.7192 0.5192; neighbours 3 O at 1.49–1.51 Å, 1 F at 1.65 Å
P ×1 at 0.3299 0.2989 0.4832; neighbours 3 O at 1.49–1.52 Å, 1 F at 1.56 Å
P ×1 at 0.3281 0.0819 0.8122; neighbours 3 O at 1.49–1.51 Å, 1 F at 1.58 Å
P ×1 at 0.6729 0.8838 0.2072; neighbours 3 O at 1.50–1.52 Å, 1 F at 1.56 Å
P ×1 at 0.0469 0.5986 0.8471; neighbours 2 O at 1.48 Å, 2 F at 1.53 Å
P ×1 at 0.9472 0.4115 0.1521; neighbours 2 O at 1.46 Å, 2 F at 1.55–1.59 Å
O ×1 at 0.7070 0.5696 0.4215; neighbours 1 P at 1.51 Å, 1 Mg at 2.08 Å, 1 Fe at 2.16 Å
O ×1 at 0.2457 0.4447 0.5547; neighbours 1 P at 1.49 Å, 1 Fe at 1.96 Å
O ×1 at 0.8080 0.8829 0.5638; neighbours 1 P at 1.49 Å, 1 Fe at 2.00 Å, 1 K at 2.68 Å
O ×1 at 0.2097 0.1196 0.4430; neighbours 1 P at 1.51 Å, 1 Fe at 1.97 Å, 1 K at 2.69 Å
O ×1 at 0.5670 0.0401 0.2423; neighbours 1 P at 1.50 Å, 1 Fe at 2.02 Å, 1 K at 2.68 Å
O ×1 at 0.4304 0.9237 0.7733; neighbours 1 P at 1.51 Å, 1 Fe at 1.97 Å, 1 K at 2.84 Å
O ×1 at 0.4763 0.2415 0.8739; neighbours 1 P at 1.49 Å, 1 Fe at 2.03 Å, 1 K at 2.83 Å
O ×1 at 0.5331 0.7130 0.1634; neighbours 1 P at 1.52 Å, 1 Mg at 2.03 Å, 1 Fe at 2.25 Å, 1 K at 3.37 Å
O ×1 at 0.8734 0.8781 0.3090; neighbours 1 P at 1.51 Å, 1 Fe at 2.04 Å, 1 K at 2.97 Å
O ×1 at 0.1427 0.1063 0.7024; neighbours 1 P at 1.51 Å, 1 Fe at 1.99 Å, 1 K at 2.90 Å
O ×1 at 0.9148 0.3382 0.2635; neighbours 1 P at 1.46 Å, 1 Fe at 2.09 Å, 1 K at 3.53 Å
O ×1 at 0.0979 0.6644 0.7372; neighbours 1 P at 1.48 Å, 1 Fe at 2.02 Å
O ×1 at 0.8034 0.4931 0.0555; neighbours 1 P at 1.46 Å, 1 Fe at 2.10 Å
O ×1 at 0.1925 0.5253 0.9510; neighbours 1 P at 1.48 Å, 1 Fe at 2.11 Å
O ×1 at 0.3890 0.3420 0.3644; neighbours 1 P at 1.52 Å, 1 Mg at 2.11 Å, 1 Fe at 2.25 Å, 1 K at 3.14 Å
O ×1 at 0.5904 0.6738 0.6270; neighbours 1 P at 1.49 Å, 1 Fe at 2.01 Å, 1 K at 3.51 Å
F ×1 at 0.8577 0.1934 0.4929; neighbours 2 Fe at 1.94–1.98 Å, 1 K at 3.35 Å
F ×1 at 0.1719 0.7932 0.5278; neighbours 2 Fe at 1.96–2.00 Å
F ×1 at 0.4969 0.3673 0.1513; neighbours 1 Mg at 1.87 Å, 2 Fe at 2.09–2.24 Å
F ×1 at 0.4842 0.6006 0.8338; neighbours 2 Fe at 1.92–1.96 Å
F ×1 at 0.7240 0.9060 0.0767; neighbours 1 P at 1.56 Å, 1 K at 3.04 Å
F ×1 at 0.2452 0.0396 0.9274; neighbours 1 P at 1.58 Å, 2 K at 3.02–3.31 Å
F ×1 at 0.8616 0.4643 0.7837; neighbours 1 P at 1.53 Å, 1 K at 2.71 Å
F ×1 at 0.1376 0.5538 0.2142; neighbours 1 P at 1.59 Å, 1 Mg at 2.04 Å, 1 K at 3.33 Å
F ×1 at 0.5291 0.2692 0.5877; neighbours 1 P at 1.56 Å, 1 K at 2.74 Å
F ×1 at 0.4666 0.7738 0.4127; neighbours 1 P at 1.65 Å, 1 Mg at 2.04 Å, 1 K at 3.34 Å
F ×1 at 0.0394 0.2692 0.0730; neighbours 1 P at 1.55 Å, 2 K at 2.80–3.08 Å
F ×1 at 0.9599 0.7504 0.9204; neighbours 1 P at 1.55 Å, 1 K at 2.93 Å
Volume 540.3 Å³ per formula unit, formation energy -2.581 eV/atom

---

K2MgFe4P6O16F12
Space group P-1 (No. 2), 41 atoms in the conventional cell
Cell: a = 7.195 Å, b = 8.038 Å, c = 9.334 Å, α = 100.44 °, β = 97.85 °, γ = 93.91 °
K ×2 at 0.7904 0.3490 0.2805; neighbours 5 F at 2.62–2.93 Å, 7 O at 2.90–3.52 Å
Mg ×1 at 0.0000 0.0000 0.0000; neighbours 2 O at 1.97 Å, 4 F at 2.08–2.14 Å
Fe ×2 at 0.6904 0.3463 0.6456; neighbours 2 F at 1.94–2.00 Å, 4 O at 1.97–2.01 Å
Fe ×1 at 0.5000 0.5000 0.0000; neighbours 4 O at 2.01–2.15 Å, 2 F at 2.13 Å
Fe ×1 at 0.0000 0.0000 0.5000; neighbours 2 O at 2.01 Å, 2 F at 2.02 Å
P ×2 at 0.2720 0.3014 0.4653; neighbours 3 O at 1.50–1.52 Å, 1 F at 1.57 Å
P ×2 at 0.9378 0.7069 0.1065; neighbours 3 O at 1.48–1.51 Å, 1 F at 1.66 Å
P ×2 at 0.4426 0.8968 0.1567; neighbours 2 O at 1.47 Å, 2 F at 1.53–1.59 Å
O ×2 at 0.4830 0.3077 0.4736; neighbours 1 P at 1.51 Å, 1 Fe at 2.00 Å, 1 K at 3.07 Å
O ×2 at 0.1596 0.1359 0.3940; neighbours 1 P at 1.50 Å, 1 Fe at 2.01 Å, 1 K at 3.41 Å
O ×2 at 0.8924 0.3497 0.8122; neighbours 1 P at 1.49 Å, 1 Fe at 1.97 Å, 1 K at 3.52 Å
O ×2 at 0.7744 0.5762 0.0716; neighbours 1 P at 1.48 Å, 1 Fe at 2.01 Å, 1 K at 2.90 Å
O ×2 at 0.0949 0.1090 0.8476; neighbours 1 P at 1.51 Å, 1 Mg at 1.97 Å
O ×2 at 0.5682 0.1364 0.6949; neighbours 1 P at 1.47 Å, 1 Fe at 2.01 Å
O ×2 at 0.5491 0.2363 0.9718; neighbours 1 P at 1.47 Å, 1 Fe at 2.15 Å, 1 K at 3.10 Å
O ×2 at 0.8097 0.5465 0.5869; neighbours 1 P at 1.52 Å, 1 Fe at 1.97 Å, 2 K at 2.97–2.99 Å
F ×2 at 0.8366 0.1950 0.5181; neighbours 2 Fe at 2.00–2.02 Å, 1 K at 2.72 Å
F ×2 at 0.5555 0.4871 0.7800; neighbours 2 Fe at 1.94–2.13 Å, 1 K at 2.93 Å
F ×2 at 0.9977 0.2707 0.0539; neighbours 1 P at 1.66 Å, 1 Mg at 2.14 Å, 1 K at 2.76 Å
F ×2 at 0.5954 0.0440 0.1740; neighbours 1 P at 1.53 Å, 1 K at 2.69 Å
F ×2 at 0.7660 0.6745 0.3704; neighbours 1 P at 1.57 Å, 1 K at 2.62 Å
F ×2 at 0.7280 0.9992 0.8899; neighbours 1 P at 1.59 Å, 1 Mg at 2.08 Å
Volume 523.5 Å³ per formula unit, formation energy -2.541 eV/atom

---

K2MgFe4P6O16F12
Space group P1 (No. 1), 41 atoms in the conventional cell
Cell: a = 7.034 Å, b = 8.156 Å, c = 10.304 Å, α = 98.72 °, β = 104.37 °, γ = 90.87 °
K ×1 at 0.7639 0.0800 0.7808; neighbours 6 F at 2.65–3.22 Å, 5 O at 2.71–3.06 Å
K ×1 at 0.2587 0.9691 0.2285; neighbours 4 F at 2.58–3.02 Å, 4 O at 2.68–3.13 Å
Mg ×1 at 0.5712 0.2507 0.0711; neighbours 1 F at 1.84 Å, 3 O at 1.90–1.99 Å
Fe ×1 at 0.7466 0.3594 0.4126; neighbours 3 O at 1.92–2.04 Å, 1 F at 1.93 Å
Fe ×1 at 0.3151 0.6621 0.6447; neighbours 4 O at 1.93–2.03 Å, 2 F at 1.97 Å
Fe ×1 at 0.4524 0.6078 0.9956; neighbours 2 O at 1.93–2.01 Å, 2 F at 1.93–1.95 Å
Fe ×1 at 0.0125 0.9964 0.5083; neighbours 2 F at 1.94–1.97 Å, 4 O at 1.97–2.01 Å
P ×1 at 0.6575 0.7304 0.4861; neighbours 3 O at 1.49 Å, 1 F at 1.57 Å
P ×1 at 0.3523 0.2853 0.5083; neighbours 3 O at 1.51 Å, 1 F at 1.57 Å
P ×1 at 0.2886 0.0230 0.8165; neighbours 3 O at 1.50 Å, 1 F at 1.59 Å
P ×1 at 0.7490 0.9330 0.1757; neighbours 3 O at 1.49–1.51 Å, 1 F at 1.59 Å
P ×1 at 0.0064 0.6055 0.8258; neighbours 2 O at 1.48 Å, 2 F at 1.53 Å
P ×1 at 0.9777 0.3691 0.1658; neighbours 2 O at 1.47 Å, 2 F at 1.52–1.54 Å
O ×1 at 0.7564 0.5960 0.4166; neighbours 1 P at 1.49 Å, 1 Fe at 1.92 Å
O ×1 at 0.2441 0.4366 0.5439; neighbours 1 P at 1.51 Å, 1 Fe at 1.96 Å
O ×1 at 0.7850 0.8868 0.5470; neighbours 1 P at 1.51 Å, 1 Fe at 1.98 Å, 1 K at 2.71 Å
O ×1 at 0.2272 0.1244 0.4704; neighbours 1 P at 1.51 Å, 1 Fe at 1.97 Å, 1 K at 2.68 Å
O ×1 at 0.6044 0.0684 0.1750; neighbours 1 P at 1.51 Å, 1 Mg at 1.94 Å, 1 K at 2.76 Å
O ×1 at 0.4010 0.8783 0.7730; neighbours 1 P at 1.50 Å, 1 Fe at 2.02 Å, 1 K at 2.99 Å
O ×1 at 0.4238 0.1690 0.8916; neighbours 1 P at 1.50 Å, 1 Mg at 1.90 Å, 1 K at 2.95 Å
O ×1 at 0.6546 0.7658 0.1098; neighbours 1 P at 1.49 Å, 1 Fe at 1.93 Å
O ×1 at 0.9013 0.9338 0.3066; neighbours 1 P at 1.50 Å, 1 Fe at 2.01 Å, 1 K at 2.85 Å
O ×1 at 0.1157 0.0635 0.7097; neighbours 1 P at 1.50 Å, 1 Fe at 2.01 Å, 1 K at 2.75 Å
O ×1 at 0.9309 0.3216 0.2872; neighbours 1 P at 1.47 Å, 1 Fe at 2.04 Å
O ×1 at 0.0642 0.6531 0.7077; neighbours 1 P at 1.48 Å, 1 Fe at 2.03 Å
O ×1 at 0.8184 0.3375 0.0380; neighbours 1 P at 1.49 Å, 1 Mg at 1.99 Å, 1 K at 3.06 Å
O ×1 at 0.1572 0.5997 0.9538; neighbours 1 P at 1.48 Å, 1 Fe at 2.01 Å
O ×1 at 0.4697 0.2987 0.4061; neighbours 1 P at 1.51 Å, 1 Fe at 1.98 Å, 1 K at 3.13 Å
O ×1 at 0.5528 0.6750 0.5840; neighbours 1 P at 1.50 Å, 1 Fe at 1.93 Å
F ×1 at 0.8621 0.1932 0.5188; neighbours 2 Fe at 1.93 Å, 1 K at 3.21 Å
F ×1 at 0.1679 0.7974 0.5136; neighbours 2 Fe at 1.97 Å
F ×1 at 0.4758 0.4524 0.1248; neighbours 1 Mg at 1.84 Å, 1 Fe at 1.95 Å
F ×1 at 0.4511 0.5672 0.8058; neighbours 2 Fe at 1.93–1.97 Å
F ×1 at 0.8750 0.9805 0.0769; neighbours 1 P at 1.59 Å, 2 K at 2.77–3.19 Å
F ×1 at 0.1900 0.9679 0.9271; neighbours 1 P at 1.59 Å, 2 K at 3.02–3.22 Å
F ×1 at 0.8859 0.4392 0.7822; neighbours 1 P at 1.53 Å, 1 K at 3.04 Å
F ×1 at 0.0636 0.5470 0.1939; neighbours 1 P at 1.52 Å
F ×1 at 0.5072 0.2649 0.6426; neighbours 1 P at 1.57 Å, 1 K at 2.65 Å
F ×1 at 0.4916 0.7838 0.3694; neighbours 1 P at 1.57 Å, 1 K at 2.58 Å
F ×1 at 0.1557 0.2733 0.1402; neighbours 1 P at 1.54 Å, 1 K at 2.81 Å
F ×1 at 0.8477 0.7200 0.8580; neighbours 1 P at 1.53 Å, 1 K at 3.18 Å
Volume 565.2 Å³ per formula unit, formation energy -2.578 eV/atom